## Relaxed crystal structures (computed, machine-learned potential, ±0.04 eV/atom)

PaOsO3
Space group C2 (No. 5), 10 atoms in the conventional cell
Cell: a = 6.112 Å, b = 5.042 Å, c = 3.964 Å, β = 105.43 °
Pa ×2 at 0.5000 0.5114 0.5000
Os ×2 at 0.5000 0.0530 0.0000
O ×2 at 0.5000 0.9614 0.5000
O ×4 at 0.2831 0.7378 0.9127
Volume 58.9 Å³ per formula unit, formation energy -1.865 eV/atom

PbOsO3
Space group Fd-3m (No. 227), 80 atoms in the conventional cell, origin choice 2
Cell: a = 10.270 Å
Os ×16 at 0.5000 0.5000 0.0000
Pb ×16 at 0.0000 0.0000 0.5000
O ×48 at 0.4292 0.6250 0.1250
Volume 67.7 Å³ per formula unit, formation energy -1.014 eV/atom
Same arrangement of atoms: KSbO3, PbTcO3, NaSbO3, AgAuO3

Pr3OsO7
Space group Cmcm (No. 63), 44 atoms in the conventional cell
Cell: a = 10.906 Å, b = 7.346 Å, c = 7.527 Å
Pr ×4 at 0.5000 0.0000 0.0000
Pr ×8 at 0.2764 0.3077 0.2500
Os ×4 at 0.5000 0.5000 0.0000
O ×4 at 0.5000 0.4161 0.2500
O ×8 at 0.8699 0.5291 0.2500
O ×16 at 0.6261 0.6875 0.0402
Volume 150.8 Å³ per formula unit, formation energy -2.983 eV/atom